# Relaxed crystal structures (calculated, from a machine-learned potential, ±0.05 eV per atom)

CoRhAl2
Space group Fm-3m (No. 225), 16 atoms in the conventional cell
Cell: a = 5.830 Å
Al ×8 at 0.7500 0.2500 0.7500; neighbours 4 Rh at 2.52 Å, 4 Co at 2.52 Å, 6 Al at 2.92 Å
Co ×4 at 0.5000 0.0000 0.0000; neighbours 8 Al at 2.52 Å, 6 Rh at 2.92 Å
Rh ×4 at 0.0000 0.0000 0.0000; neighbours 8 Al at 2.52 Å, 6 Co at 2.92 Å
Volume 49.6 Å³ per formula unit, formation energy -3.33 eV per formula unit
Same arrangement of atoms: VCr2Re, RbNa2Bi, ScTaRu2, RuPdAl2

RuCoAl2
Space group Fm-3m (No. 225), 16 atoms in the conventional cell
Cell: a = 5.836 Å
Al ×8 at 0.2500 0.2500 0.7500; neighbours 4 Ru at 2.53 Å, 4 Co at 2.53 Å, 6 Al at 2.92 Å
Co ×4 at 0.5000 0.0000 0.0000; neighbours 8 Al at 2.53 Å, 6 Ru at 2.92 Å
Ru ×4 at 0.5000 0.0000 0.5000; neighbours 8 Al at 2.53 Å, 6 Co at 2.92 Å
Volume 49.7 Å³ per formula unit, formation energy -2.55 eV per formula unit
Same arrangement of atoms: AgAuCd2, MgAg2In, HfNbRe2, RuIrGa2

RuCoAl2
Space group P4/mmm (No. 123), 4 atoms in the conventional cell
Cell: a = 2.927 Å, c = 5.815 Å
Al ×2 at 0.0000 0.0000 0.7548; neighbours 4 Co at 2.51 Å, 4 Ru at 2.55 Å, 6 Al at 2.85–2.96 Å
Co ×1 at 0.5000 0.5000 0.0000; neighbours 8 Al at 2.51 Å, 2 Ru at 2.91 Å, 4 Co at 2.93 Å
Ru ×1 at 0.5000 0.5000 0.5000; neighbours 8 Al at 2.55 Å, 2 Co at 2.91 Å, 4 Ru at 2.93 Å
Volume 49.8 Å³ per formula unit, formation energy -2.45 eV per formula unit
Same arrangement of atoms: Ta2MnRu, CoNiGa2, ScPd2In, TiPd2In


# Relaxed crystal structures (±1.5 kcal/mol per atom)

### U3Ru2CoAl3
Space group P-62m (No. 189), 9 atoms in the conventional cell
Cell: a = 6.794 Å, c = 4.006 Å
U ×3 at 0.0000 0.4166 0.5000
Al ×3 at 0.0000 0.7691 0.0000
Co ×1 at 0.0000 0.0000 0.5000
Ru ×2 at 0.3333 0.6667 0.0000
Volume 160.1 Å³ per formula unit, formation energy -90 kcal/mol
Same arrangement of atoms: U3Ru2NiAl3

---

### Co2AlS4
Space group Imma (No. 74), 28 atoms in the conventional cell
Cell: a = 6.871 Å, b = 6.987 Å, c = 9.503 Å
Al ×4 at 0.5000 0.5000 0.0000
Co ×4 at 0.2500 0.7500 0.7500
Co ×4 at 0.0000 0.5000 0.0000
S ×8 at 0.0000 0.9674 0.7471
S ×8 at 0.7575 0.2500 0.4901
Volume 114.1 Å³ per formula unit, formation energy -109 kcal/mol